Crystal structures (calculated, ±3 kJ/mol per atom)

CuPbYbSe3
Space group Cmcm (No. 63), 24 atoms in the conventional cell
Cell: a = 3.994 Å, b = 13.337 Å, c = 10.351 Å
Yb ×4 at 0.5000 0.0000 0.0000; neighbours 6 Se at 2.80 Å
Cu ×4 at 0.5000 0.4688 0.2500; neighbours 4 Se at 2.44–2.49 Å
Pb ×4 at 0.0000 0.2566 0.2500; neighbours 8 Se at 3.09–3.57 Å
Se ×4 at 0.0000 0.4201 0.7500; neighbours 2 Cu at 2.49 Å, 2 Yb at 2.80 Å, 2 Pb at 3.09 Å
Se ×8 at 0.0000 0.1407 0.9389; neighbours 1 Cu at 2.44 Å, 2 Yb at 2.81 Å, 3 Pb at 3.11–3.57 Å
Volume 137.8 Å³ per formula unit, formation energy -600 kJ/mol

Na3CaNbSi2SO12
Space group P1 (No. 1), 40 atoms in the conventional cell
Cell: a = 8.904 Å, b = 8.977 Å, c = 9.037 Å, α = 90.94 °, β = 119.41 °, γ = 117.67 °
Na ×1 at 0.5356 0.9468 0.7387; neighbours 7 O at 2.31–3.03 Å
Na ×1 at 0.0294 0.1959 0.4283; neighbours 7 O at 2.21–2.94 Å
Na ×1 at 0.7944 0.7026 0.6105; neighbours 7 O at 2.29–2.99 Å
Na ×1 at 0.5140 0.1269 0.2884; neighbours 6 O at 2.28–2.58 Å
Na ×1 at 0.8946 0.5618 0.3377; neighbours 4 O at 2.20–2.31 Å
Na ×1 at 0.0300 0.1097 0.0448; neighbours 5 O at 2.23–2.71 Å
Ca ×1 at 0.7656 0.3464 0.6682; neighbours 6 O at 2.16–2.50 Å
Ca ×1 at 0.7118 0.8335 0.1438; neighbours 6 O at 2.14–2.42 Å
Nb ×1 at 0.2974 0.6483 0.3527; neighbours 6 O at 1.88–2.10 Å
Nb ×1 at 0.3013 0.1573 0.8560; neighbours 6 O at 1.90–2.12 Å
Si ×1 at 0.2352 0.9784 0.4543; neighbours 4 O at 1.56–1.74 Å
Si ×1 at 0.8039 0.2645 0.0520; neighbours 4 O at 1.58–1.68 Å
Si ×1 at 0.7995 0.9969 0.5572; neighbours 4 O at 1.57–1.71 Å
Si ×1 at 0.5070 0.4546 0.2293; neighbours 4 O at 1.56–1.71 Å
S ×1 at 0.4568 0.5194 0.7176; neighbours 4 O at 1.44–1.52 Å
S ×1 at 0.2308 0.7718 0.9812; neighbours 4 O at 1.43–1.51 Å
O ×1 at 0.5932 0.4845 0.7056; neighbours 1 S at 1.44 Å, 1 Na at 2.47 Å, 1 Ca at 2.50 Å
O ×1 at 0.4598 0.1113 0.5108; neighbours 1 Si at 1.56 Å, 1 Ca at 2.16 Å, 2 Na at 2.28–2.56 Å
O ×1 at 0.8263 0.2309 0.8934; neighbours 1 Si at 1.58 Å, 1 Ca at 2.24 Å, 2 Na at 2.31–2.41 Å
O ×1 at 0.8028 0.8894 0.4207; neighbours 1 Si at 1.57 Å, 1 Ca at 2.18 Å, 2 Na at 2.42–2.52 Å
O ×1 at 0.3481 0.7184 0.9567; neighbours 1 S at 1.43 Å, 1 Ca at 2.42 Å
O ×1 at 0.6236 0.5685 0.1481; neighbours 1 Si at 1.56 Å, 1 Ca at 2.14 Å, 1 Na at 2.20 Å
O ×1 at 0.3792 0.5288 0.2671; neighbours 1 Si at 1.71 Å, 1 Nb at 1.88 Å, 1 Na at 2.99 Å
O ×1 at 0.5807 0.8405 0.5386; neighbours 1 Si at 1.71 Å, 1 Nb at 1.97 Å, 2 Na at 2.31–2.56 Å
O ×1 at 0.2789 0.7861 0.1677; neighbours 1 S at 1.51 Å, 1 Nb at 2.08 Å, 1 Na at 2.58 Å
O ×1 at 0.2397 0.0301 0.6439; neighbours 1 Si at 1.74 Å, 1 Nb at 1.90 Å, 2 Na at 2.81–2.94 Å
O ×1 at 0.5883 0.2613 0.9793; neighbours 1 Si at 1.68 Å, 1 Nb at 1.90 Å
O ×1 at 0.3262 0.3741 0.7608; neighbours 1 S at 1.50 Å, 1 Nb at 2.10 Å, 1 Na at 2.59 Å
O ×1 at 0.6605 0.4420 0.4147; neighbours 1 Si at 1.61 Å, 3 Na at 2.29–2.45 Å, 1 Ca at 2.36 Å
O ×1 at 0.8173 0.1770 0.5313; neighbours 1 Si at 1.58 Å, 1 Ca at 2.28 Å, 2 Na at 2.31–2.43 Å
O ×1 at 0.0117 0.6545 0.8497; neighbours 1 S at 1.45 Å, 1 Na at 2.30 Å, 1 Ca at 2.42 Å
O ×1 at 0.0592 0.9792 0.2818; neighbours 1 Si at 1.58 Å, 1 Ca at 2.29 Å, 2 Na at 2.42–2.52 Å
O ×1 at 0.7866 0.1124 0.1413; neighbours 1 Si at 1.58 Å, 3 Na at 2.21–3.03 Å, 1 Ca at 2.28 Å
O ×1 at 0.5621 0.6950 0.8354; neighbours 1 S at 1.45 Å, 1 Ca at 2.41 Å, 1 Na at 2.51 Å
O ×1 at 0.2963 0.5047 0.5340; neighbours 1 S at 1.52 Å, 1 Nb at 2.10 Å, 1 Na at 2.41 Å
O ×1 at 0.2120 0.7804 0.4431; neighbours 1 Si at 1.69 Å, 1 Nb at 2.02 Å, 2 Na at 2.21–2.45 Å
O ×1 at 0.0071 0.4632 0.2032; neighbours 1 Si at 1.68 Å, 1 Nb at 1.94 Å, 1 Na at 2.29 Å
O ×1 at 0.0042 0.0409 0.7590; neighbours 1 Si at 1.69 Å, 1 Nb at 2.00 Å, 2 Na at 2.52–2.58 Å
O ×1 at 0.2968 0.9561 0.9762; neighbours 1 S at 1.49 Å, 1 Nb at 2.12 Å, 1 Na at 2.41 Å
O ×1 at 0.3321 0.2559 0.0770; neighbours 1 Si at 1.65 Å, 1 Nb at 2.01 Å, 2 Na at 2.23–2.53 Å
Volume 264.3 Å³ per formula unit, formation energy -4936 kJ/mol

Fe5P4O16
Space group P-1 (No. 2), 25 atoms in the conventional cell
Cell: a = 5.086 Å, b = 7.892 Å, c = 8.191 Å, α = 111.88 °, β = 91.15 °, γ = 101.02 °
Fe ×2 at 0.3490 0.5857 0.3339; neighbours 5 O at 1.92–2.15 Å
Fe ×2 at 0.1072 0.2438 0.7703; neighbours 6 O at 1.98–2.11 Å
Fe ×1 at 0.0000 0.0000 0.0000; neighbours 6 O at 1.97–2.33 Å
P ×2 at 0.3643 0.6955 0.9773; neighbours 4 O at 1.50–1.56 Å
P ×2 at 0.8549 0.7971 0.5706; neighbours 4 O at 1.50–1.56 Å
O ×2 at 0.3420 0.1809 0.5654; neighbours 1 P at 1.56 Å, 2 Fe at 2.04–2.06 Å
O ×2 at 0.7251 0.6440 0.6283; neighbours 1 P at 1.50 Å, 1 Fe at 1.92 Å
O ×2 at 0.7849 0.3374 0.8684; neighbours 1 P at 1.56 Å, 2 Fe at 1.99–2.11 Å
O ×2 at 0.2386 0.8223 0.9179; neighbours 1 P at 1.50 Å, 1 Fe at 1.97 Å
O ×2 at 0.9123 0.2493 0.5433; neighbours 1 P at 1.54 Å, 2 Fe at 2.05–2.11 Å
O ×2 at 0.9368 0.9817 0.7315; neighbours 1 P at 1.53 Å, 2 Fe at 1.99–2.16 Å
O ×2 at 0.6653 0.4983 0.1737; neighbours 1 P at 1.54 Å, 2 Fe at 2.02–2.15 Å
O ×2 at 0.6677 0.7750 0.0397; neighbours 1 P at 1.55 Å, 2 Fe at 1.98–2.33 Å
Volume 298.0 Å³ per formula unit, formation energy -5258 kJ/mol